Mg6CrMo polymorphs (computed, ±7 meV/atom)

A) Amm2, 155.8 Å³ per formula unit, energy above the lowest 36 meV/atom; a = 4.886 Å, b = 5.914 Å, c = 10.783 Å
   Mg (0.500, 0.250, 0.422): 8 Mg at 2.95–3.06 Å, 2 Cr at 3.04–3.11 Å, 2 Mo at 3.05–3.10 Å
   Mg (0.000, 0.743, 0.086): 8 Mg at 2.87–3.23 Å, 2 Mo at 2.99 Å, 2 Cr at 3.01 Å
   Mg (0.000, 0.000, 0.320): 2 Cr at 2.94 Å, 10 Mg at 2.95–3.20 Å
   Mg (0.000, 0.500, 0.321): 2 Mo at 2.91 Å, 10 Mg at 2.92–3.23 Å
   Cr (0.500, 0.000, 0.168): 10 Mg at 2.94–3.11 Å, 2 Mo at 2.96 Å
   Mo (0.500, 0.500, 0.174): 10 Mg at 2.91–3.10 Å, 2 Cr at 2.96 Å

B) Amm2, 154.6 Å³ per formula unit, energy above the lowest 0 meV/atom; a = 4.788 Å, b = 5.942 Å, c = 10.872 Å
   Mg (0.500, 0.261, 0.079): 8 Mg at 2.84–3.11 Å, 2 Cr at 2.86–3.33 Å, 2 Mo at 3.03 Å
   Mg (0.500, 0.000, 0.327): 10 Mg at 2.94–3.11 Å, 2 Cr at 2.98 Å
   Mg (0.000, 0.744, 0.423): 8 Mg at 2.89–3.14 Å, 2 Mo at 2.91–3.28 Å, 2 Cr at 3.06 Å
   Mg (0.000, 0.000, 0.170): 10 Mg at 2.94–3.14 Å, 2 Mo at 2.98 Å
   Cr (0.500, 0.500, 0.308): 2 Mo at 2.71 Å, 10 Mg at 2.86–3.33 Å
   Mo (0.000, 0.500, 0.190): 2 Cr at 2.71 Å, 10 Mg at 2.91–3.28 Å

* * *

Mg6CrNbO8 polymorphs

1) Amm2, 155.4 Å³ per formula unit, relative energy 0 meV/atom; a = 8.714 Å, b = 6.027 Å, c = 5.919 Å
   Mg: 6 O at 2.05–2.26 Å
   Nb: 6 O at 2.12–2.26 Å, 1 Cr at 2.57 Å
   Cr: 6 O at 2.07–2.32 Å, 1 Nb at 2.57 Å
   O: 2 to 6 Mg at 2.05–2.26 Å, 0 to 2 Nb at 2.12–2.26 Å, 0 to 2 Cr at 2.07–2.32 Å
2) P4/mmm, 158.3 Å³ per formula unit, relative energy 42 meV/atom; a = 4.323 Å, c = 8.470 Å
   Mg: 6 O at 2.07–2.16 Å
   Nb: 6 O at 2.16–2.21 Å
   Cr: 6 O at 2.03–2.16 Å
   O: 0 to 2 Cr at 2.03–2.16 Å, 4 to 6 Mg at 2.07–2.16 Å, 0 to 2 Nb at 2.16–2.21 Å

* * *

Mg6CrNi polymorphs (±1.2 kcal/mol)

a) Amm2, 151.6 Å³ per formula unit, energy above the lowest 0.0 kcal/mol; a = 4.648 Å, b = 6.895 Å, c = 9.463 Å
   Mg (0.000, 0.738, 0.132): 2 Ni at 2.84–3.02 Å, 2 Cr at 2.85 Å, 9 Mg at 2.88–3.41 Å
   Mg (0.000, 0.500, 0.881): 10 Mg at 2.88–3.33 Å, 2 Cr at 3.17 Å
   Mg (0.500, 0.783, 0.870): 2 Ni at 2.76 Å, 9 Mg at 2.87–3.41 Å, 2 Cr at 2.89–2.99 Å
   Mg (0.500, 0.500, 0.629): 10 Mg at 2.87–3.33 Å, 2 Cr at 3.45 Å
   Cr (0.500, 0.500, 0.109): 12 Mg at 2.85–3.45 Å
   Ni (0.000, 0.500, 0.376): 8 Mg at 2.76–3.02 Å

b) Amm2, 152.5 Å³ per formula unit, energy above the lowest 3.3 kcal/mol; a = 4.800 Å, b = 6.077 Å, c = 10.456 Å
   Mg (0.000, 0.249, 0.083): 8 Mg at 2.98–3.05 Å, 2 Ni at 3.01–3.04 Å, 2 Cr at 3.02 Å
   Mg (0.500, 0.244, 0.911): 8 Mg at 2.88–3.17 Å, 2 Ni at 2.94 Å, 2 Cr at 2.98 Å
   Mg (0.500, 0.500, 0.176): 10 Mg at 2.88–3.17 Å, 2 Ni at 2.90 Å
   Mg (0.500, 0.500, 0.672): 2 Cr at 2.93 Å, 10 Mg at 2.95–3.10 Å
   Cr (0.000, 0.500, 0.833): 10 Mg at 2.93–3.03 Å, 2 Ni at 3.04 Å
   Ni (0.000, 0.500, 0.331): 10 Mg at 2.90–3.04 Å, 2 Cr at 3.04 Å

* * *

Mg6CrSb polymorphs (±7 meV/atom)

a) Amm2, 170.5 Å³ per formula unit, energy above the lowest 0 meV/atom; a = 5.029 Å, b = 6.301 Å, c = 10.762 Å
   Mg (0.000, 0.242, 0.081): 8 Mg at 3.05–3.25 Å, 2 Cr at 3.07–3.16 Å, 2 Sb at 3.15 Å
   Mg (0.000, 0.500, 0.835): 10 Mg at 3.08–3.14 Å, 2 Cr at 3.15 Å
   Mg (0.500, 0.245, 0.915): 2 Sb at 3.04–3.20 Å, 2 Cr at 3.08 Å, 8 Mg at 3.08–3.21 Å
   Mg (0.500, 0.500, 0.670): 10 Mg at 3.08–3.15 Å, 2 Sb at 3.15 Å
   Cr (0.000, 0.500, 0.333): 2 Sb at 3.06 Å, 10 Mg at 3.07–3.16 Å
   Sb (0.500, 0.500, 0.172): 10 Mg at 3.04–3.20 Å, 2 Cr at 3.06 Å
b) Amm2, 171.0 Å³ per formula unit, energy above the lowest 6 meV/atom; a = 5.093 Å, b = 6.203 Å, c = 10.826 Å
   Mg (0.000, 0.248, 0.416): 8 Mg at 3.07–3.13 Å, 2 Cr at 3.11–3.13 Å, 2 Sb at 3.11–3.13 Å
   Mg (0.500, 0.759, 0.083): 8 Mg at 2.99–3.22 Å, 2 Cr at 3.09 Å, 2 Sb at 3.15 Å
   Mg (0.500, 0.000, 0.329): 10 Mg at 3.06–3.18 Å, 2 Cr at 3.10 Å
   Mg (0.500, 0.500, 0.337): 10 Mg at 3.05–3.19 Å, 2 Sb at 3.14 Å
   Cr (0.000, 0.000, 0.167): 10 Mg at 3.09–3.13 Å, 2 Sb at 3.10 Å
   Sb (0.000, 0.500, 0.168): 2 Cr at 3.10 Å, 10 Mg at 3.11–3.15 Å